## Reactions of solids, 0 K (computed)

6 KI + Al2O3 → 3 K2O + 2 AlI3   20.74 ± 0.3 eV
2 LiI + CdO → Li2O + CdI2   -0.06 ± 0.1 eV
SrSe + CdCl2 → SrCl2 + CdSe   -1.34 ± 0.15 eV
3 RbI + AlBr3 → 3 RbBr + AlI3   0.30 ± 0.07 eV
3 RbCl + AlI3 → 3 RbI + AlCl3   -1.04 ± 0.07 eV
BeO + BaI2 → BeI2 + BaO   4.75 ± 0.08 eV
3 SrBr2 + Zn3N2 → Sr3N2 + 3 ZnBr2   9.39 ± 0.5 eV
2 ZnCl2 + ZrTe2 → 2 ZnTe + ZrCl4   -0.89 ± 0.3 eV
MgSe + CdS → MgS + CdSe   -0.35 ± 0.12 eV
3 ZnTe + 2 ScBr3 → 3 ZnBr2 + Sc2Te3   1.26 ± 0.4 eV